SnSi2O6 polymorphs (calculated, ±1.4 kcal/mol)

A) C2/c, 107.1 Å³ per formula unit, energy above the lowest 0.0 kcal/mol
   Si: 4 O at 1.59–1.67 Å
   Sn: 6 O at 1.96–2.12 Å
   O: 1 to 2 Si at 1.59–1.67 Å, 0 to 2 Sn at 1.96–2.12 Å
B) Pbca, 106.8 Å³ per formula unit, energy above the lowest 0.4 kcal/mol
   Si: 4 O at 1.59–1.67 Å
   Sn: 6 O at 1.95–2.12 Å
   O: 1 to 2 Si at 1.59–1.67 Å, 0 to 2 Sn at 1.95–2.12 Å